Crystal structures (computed, machine-learned potential, ±0.05 eV/atom)

### CePd2
Space group I4/mmm (No. 139), 6 atoms in the conventional cell
Cell: a = 3.887 Å, c = 8.730 Å
Ce ×2 at 0.5000 0.5000 0.5000; neighbours 8 Pd at 2.92 Å, 4 Ce at 3.89 Å
Pd ×4 at 0.5000 0.0000 0.7500; neighbours 4 Pd at 2.75 Å, 4 Ce at 2.92 Å
Volume 66.0 Å³ per formula unit, formation energy −0.568 eV/atom

### Ba4Ga2O7
Space group P2_1/c (No. 14), 78 atoms in the conventional cell
Cell: a = 17.602 Å, b = 10.619 Å, c = 7.247 Å, β = 98.96 °
Ba ×4 at 0.2458 0.2139 0.4550; neighbours 8 O at 2.57–2.99 Å
Ba ×4 at 0.4032 0.7376 0.0511; neighbours 7 O at 2.59–2.91 Å
Ba ×4 at 0.0986 0.7156 0.0096; neighbours 7 O at 2.57–3.43 Å
Ba ×4 at 0.4198 0.1039 0.1729; neighbours 9 O at 2.76–3.55 Å
Ba ×4 at 0.2505 0.5429 0.2926; neighbours 8 O at 2.57–3.18 Å
Ba ×4 at 0.0745 0.0874 0.1795; neighbours 9 O at 2.67–3.43 Å
Ga ×4 at 0.0663 0.4250 0.2040; neighbours 4 O at 1.82–1.91 Å
Ga ×4 at 0.4113 0.0709 0.6879; neighbours 4 O at 1.82–1.91 Å
Ga ×4 at 0.2643 0.9401 0.2974; neighbours 4 O at 1.82–1.94 Å
O ×2 at 0.0000 0.5000 0.0000; neighbours 2 Ga at 1.91 Å, 4 Ba at 2.87–2.99 Å
O ×4 at 0.4249 0.5647 0.3501; neighbours 1 Ga at 1.85 Å, 5 Ba at 2.62–3.04 Å
O ×4 at 0.0058 0.8397 0.1826; neighbours 1 Ga at 1.85 Å, 5 Ba at 2.57–3.26 Å
O ×4 at 0.2629 0.0617 0.1162; neighbours 1 Ga at 1.84 Å, 5 Ba at 2.57–3.43 Å
O ×4 at 0.1000 0.5676 0.3401; neighbours 1 Ga at 1.85 Å, 5 Ba at 2.61–3.06 Å
O ×4 at 0.2814 0.7787 0.2302; neighbours 1 Ga at 1.82 Å, 4 Ba at 2.62–3.43 Å
O ×4 at 0.1431 0.3149 0.1779; neighbours 1 Ga at 1.82 Å, 4 Ba at 2.62–3.10 Å
O ×4 at 0.3515 0.0010 0.4702; neighbours 2 Ga at 1.91–1.94 Å, 4 Ba at 2.73–3.18 Å
O ×4 at 0.3460 0.3206 0.2843; neighbours 1 Ga at 1.84 Å, 5 Ba at 2.57–3.02 Å
O ×4 at 0.5032 0.6571 0.8512; neighbours 1 Ga at 1.82 Å, 5 Ba at 2.59–3.55 Å
O ×4 at 0.1814 0.9675 0.4164; neighbours 1 Ga at 1.83 Å, 4 Ba at 2.58–2.85 Å
Volume 223.0 Å³ per formula unit, formation energy −2.787 eV/atom

### Na2Y3TaSi2S4O24
Space group P1 (No. 1), 108 atoms in the conventional cell
Cell: a = 8.823 Å, b = 8.899 Å, c = 23.173 Å, α = 89.69 °, β = 89.09 °, γ = 60.29 °
Na: neighbours 5 to 7 O at 2.16–2.98 Å
Y: neighbours 6 to 7 O at 2.04–2.59 Å
Ta: neighbours 6 O at 1.82–2.18 Å
Si: neighbours 4 O at 1.56–1.73 Å
S: neighbours 4 O at 1.44–1.52 Å
O: neighbours 0 to 1 S at 1.44–1.52 Å, 0 to 2 Y at 2.04–2.59 Å, 0 to 1 Si at 1.56–1.73 Å, 0 to 2 Na at 2.16–2.98 Å, 0 to 1 Ta at 1.82–2.18 Å
Volume 526.7 Å³ per formula unit, formation energy −2.603 eV/atom

### CaMgVO5
Space group P2_12_12_1 (No. 19), 32 atoms in the conventional cell
Cell: a = 5.951 Å, b = 7.226 Å, c = 9.045 Å
Ca ×4 at 0.9726 0.6333 0.8389; neighbours 8 O at 2.30–2.61 Å
Mg ×4 at 0.7545 0.7588 0.4960; neighbours 6 O at 1.97–2.11 Å
V ×4 at 0.5114 0.8791 0.8155; neighbours 4 O at 1.68–1.75 Å
O ×4 at 0.5122 0.5623 0.5596; neighbours 1 V at 1.75 Å, 2 Mg at 2.07–2.10 Å, 1 Ca at 2.45 Å
O ×4 at 0.9948 0.6069 0.5862; neighbours 2 Mg at 1.97 Å, 1 Ca at 2.30 Å
O ×4 at 0.7602 0.6521 0.2787; neighbours 1 V at 1.74 Å, 1 Mg at 2.11 Å, 2 Ca at 2.54 Å
O ×4 at 0.5668 0.7015 0.9295; neighbours 1 V at 1.68 Å, 2 Ca at 2.47–2.60 Å
O ×4 at 0.7438 0.8897 0.7025; neighbours 1 V at 1.72 Å, 1 Mg at 2.09 Å, 2 Ca at 2.47–2.61 Å
Volume 97.2 Å³ per formula unit, formation energy −2.644 eV/atom

### PbTa2O6
Space group Pbcn (No. 60), 36 atoms in the conventional cell
Cell: a = 15.743 Å, b = 5.835 Å, c = 5.252 Å
Ta ×8 at 0.8295 0.8227 0.8029; neighbours 6 O at 1.80–2.35 Å
Pb ×4 at 0.0000 0.7194 0.2500; neighbours 8 O at 2.48–2.98 Å
O ×8 at 0.9055 0.6062 0.8934; neighbours 1 Ta at 1.80 Å, 2 Pb at 2.48–2.53 Å
O ×8 at 0.8895 0.9286 0.5055; neighbours 2 Ta at 1.93–2.03 Å, 2 Pb at 2.51–2.98 Å
O ×8 at 0.7572 0.1394 0.6301; neighbours 3 Ta at 1.96–2.35 Å
Volume 120.6 Å³ per formula unit, formation energy −2.677 eV/atom

### TaNi9Al2
Space group P4/mmm (No. 123), 12 atoms in the conventional cell
Cell: a = 3.596 Å, c = 10.632 Å
Ta ×1 at 0.0000 0.0000 0.0000; neighbours 12 Ni at 2.54 Å, 4 Ta at 3.60 Å, 2 Al at 3.61 Å
Al ×2 at 0.0000 0.0000 0.3391; neighbours 12 Ni at 2.48–2.54 Å, 1 Ta at 3.61 Å
Ni ×1 at 0.5000 0.5000 0.0000; neighbours 4 Ta at 2.54 Å, 8 Ni at 2.56 Å
Ni ×2 at 0.5000 0.5000 0.3357; neighbours 8 Ni at 2.51 Å, 4 Al at 2.54 Å
Ni ×4 at 0.5000 0.0000 0.1710; neighbours 8 Ni at 2.51–2.56 Å, 2 Al at 2.54 Å, 2 Ta at 2.56 Å
Ni ×2 at 0.5000 0.0000 0.5000; neighbours 4 Al at 2.48 Å, 8 Ni at 2.51–2.54 Å
Volume 137.5 Å³ per formula unit, formation energy −0.433 eV/atom

### PTeCl9
Space group Ima2 (No. 46), 88 atoms in the conventional cell
Cell: a = 16.488 Å, b = 12.210 Å, c = 11.931 Å
Te ×4 at 0.7500 0.3993 0.9995; neighbours 6 Cl at 2.35–2.80 Å
Te ×4 at 0.2500 0.0378 0.0739; neighbours 6 Cl at 2.35–2.82 Å
P ×8 at 0.4913 0.2726 0.2843; neighbours 4 Cl at 1.93–1.95 Å
Cl ×8 at 0.4016 0.4501 0.5724; neighbours 1 Te at 2.50 Å
Cl ×4 at 0.2500 0.1995 0.1815; neighbours 1 Te at 2.35 Å
Cl ×4 at 0.2500 0.4064 0.0110; neighbours 1 Te at 2.38 Å
Cl ×8 at 0.0718 0.3652 0.1842; neighbours 1 P at 1.95 Å
Cl ×8 at 0.5517 0.3661 0.3856; neighbours 1 P at 1.94 Å
Cl ×8 at 0.9336 0.3162 0.7001; neighbours 1 P at 1.93 Å
Cl ×4 at 0.2500 0.3695 0.3959; neighbours 1 Te at 2.41 Å
Cl ×4 at 0.7500 0.0735 0.2667; neighbours 2 Te at 2.67–2.80 Å
Cl ×4 at 0.2500 0.8268 0.9769; neighbours 2 Te at 2.77–2.82 Å
Cl ×8 at 0.9021 0.4103 0.0032; neighbours 1 Te at 2.51 Å
Cl ×4 at 0.7500 0.3822 0.1957; neighbours 1 Te at 2.35 Å
Cl ×8 at 0.4184 0.1790 0.3680; neighbours 1 P at 1.94 Å
Volume 300.2 Å³ per formula unit, formation energy −0.753 eV/atom

### MgIn
Space group P4/mmm (No. 123), 2 atoms in the conventional cell
Cell: a = 3.210 Å, c = 4.354 Å
Mg ×1 at 0.5000 0.5000 0.5000; neighbours 8 In at 3.14 Å, 4 Mg at 3.21 Å
In ×1 at 0.0000 0.0000 0.0000; neighbours 8 Mg at 3.14 Å, 4 In at 3.21 Å
Volume 44.9 Å³ per formula unit, formation energy −0.121 eV/atom

CeZPd6, Z = Sc, Y and La, space group P4/mmm (No. 123) (±5 kJ/mol per atom)

compound: CeScPd6, CeYPd6, CeLaPd6
a (Å): 4.028, 4.077, 4.136
c (Å): 7.998, 8.142, 8.268
volume per formula unit (Å³): 129.7, 135.3, 141.4
Z–Pd distance (Å): 2.79, 2.88, 2.92
formation energy (kJ/mol): −703, −714, −665

Crystal structure (±0.05 eV/atom)

### CePd2As2
Space group I4/mmm (No. 139), 10 atoms in the conventional cell
Cell: a = 4.226 Å, c = 10.371 Å
Ce ×2 at 0.5000 0.5000 0.5000; neighbours 10 As at 3.23–3.96 Å, 8 Pd at 3.34 Å, 4 Ce at 4.23 Å
As ×4 at 0.0000 0.0000 0.6184; neighbours 1 As at 2.46 Å, 4 Pd at 2.52 Å, 5 Ce at 3.23–3.96 Å
Pd ×4 at 0.0000 0.5000 0.7500; neighbours 4 As at 2.52 Å, 4 Pd at 2.99 Å, 4 Ce at 3.34 Å
Volume 92.6 Å³ per formula unit, formation energy -1.002 eV/atom

Polymorphs of PdN4Cl2O (±7 meV/atom)

1) P1, 170.9 Å³ per formula unit, energy above the lowest 0 meV/atom; a = 4.860 Å, b = 8.076 Å, c = 8.791 Å, α = 83.7 °, β = 86.3 °, γ = 86.9 °
   Pd: 2 N at 2.06–2.15 Å, 1 to 2 Cl at 2.26–2.43 Å, 0 to 1 O at 1.86 Å
   N: 1 N at 1.10 Å, 0 to 1 Pd at 2.06–2.15 Å
   Cl: 0 to 2 Pd at 2.26–2.43 Å, 0 to 1 O at 1.58 Å, 0 to 1 Cl at 2.01 Å
   O: 0 to 1 Pd at 1.86 Å, 0 to 1 Cl at 1.58 Å
2) P2_1, 133.4 Å³ per formula unit, energy above the lowest 1133 meV/atom; a = 4.132 Å, b = 7.557 Å, c = 8.570 Å, β = 94.4 °
   Pd: 5 N at 1.94–2.30 Å
   N: 0 to 1 Cl at 1.50–1.64 Å, 1 to 2 Pd at 1.94–2.30 Å, 0 to 1 O at 1.16 Å
   Cl: 1 to 2 N at 1.50–1.64 Å
   O: 1 N at 1.16 Å

Polymorphs of PdSCl (±0.5 kcal/mol)

1) P2_1/m, 64.9 Å³ per formula unit, relative energy 1.3 kcal/mol; a = 7.651 Å, b = 11.857 Å, c = 9.169 Å, β = 110.5 °
   Pd: 2 S at 2.28 Å, 2 Cl at 2.37–2.38 Å
   S: 1 S at 2.13 Å, 2 Pd at 2.28 Å
   Cl: 2 Pd at 2.37–2.38 Å
2) P2_1/c, 67.5 Å³ per formula unit, relative energy 0.0 kcal/mol; a = 8.753 Å, b = 9.038 Å, c = 15.941 Å, β = 121.2 °
   Pd: 2 S at 2.27 Å, 2 Cl at 2.34–2.36 Å
   S: 1 S at 2.10 Å, 2 Pd at 2.27 Å
   Cl: 2 Pd at 2.34–2.36 Å

Coordination of Pd by Cl alone, 42 crystal sites

4: share 76%. 6: share 21%. 5: share 2%.

Lowest-energy products of mixtures of solids, 0 K

3 PdCl2 + 2 Cr = 3 Pd + 2 CrCl3   -5.86 ± 0.2 eV
HCl + Ru: no products of lower energy found

PdCl2 + TbCl3: no products of lower energy found

SnS2 + PbS → PbSnS3
Formation energies (kJ/mol): SnS2 -149.1; PbS -95.5; PbSnS3 -252.5.
ΔE = 1×(-252.5) − 1×(-149.1) − 1×(-95.5) ≈ -8 ± 11 kJ/mol

HfF4 + Ag: no products of lower energy found

3 FeF2 + 2 Tb → 3 Fe + 2 TbF3
Formation energies (kJ/mol): FeF2 -714.0; Tb 0.0; Fe 0.0; TbF3 -1698.3.
ΔE = 3×(0.0) + 2×(-1698.3) − 3×(-714.0) − 2×(0.0) ≈ -1255 ± 20 kJ/mol

KCl + CsCl: no products of lower energy found

PBr3 + BeBr2: no products of lower energy found